Polymorphs of LiFe2O2F3 (calculated, from a machine-learned potential, ±5 kJ/mol)

a) C2/c, 84.6 Å³ per formula unit, relative energy 11.3 kJ/mol
   Li: 2 F at 1.74 Å
   Fe: 3 O at 1.90–2.00 Å, 3 F at 2.00–2.10 Å
   O: 3 Fe at 1.90–2.00 Å
   F: 2 Fe at 2.00–2.10 Å, 0 to 1 Li at 1.74 Å

b) C2/m, 92.2 Å³ per formula unit, relative energy 9.3 kJ/mol
   Li: 5 F at 1.88–2.22 Å
   Fe: 2 to 5 O at 1.87–2.11 Å, 1 to 4 F at 1.88–2.33 Å
   O: 3 to 4 Fe at 1.87–2.11 Å
   F: 0 to 3 Li at 1.88–2.22 Å, 1 to 3 Fe at 1.88–2.33 Å

c) C2/c, 84.7 Å³ per formula unit, relative energy 42.8 kJ/mol
   Li: 4 F at 2.01–2.05 Å, 2 O at 2.14 Å
   Fe: 3 O at 1.91–2.03 Å, 3 F at 1.96–2.13 Å
   O: 3 Fe at 1.91–2.03 Å, 1 Li at 2.14 Å
   F: 2 Fe at 1.96–2.13 Å, 1 to 2 Li at 2.01–2.05 Å

d) Cm, 90.7 Å³ per formula unit, relative energy 3.2 kJ/mol
   Li: 5 F at 1.85–2.11 Å
   Fe: 1 to 4 F at 1.91–2.42 Å, 2 to 5 O at 1.83–2.21 Å
   O: 3 to 4 Fe at 1.83–2.21 Å
   F: 0 to 3 Li at 1.85–2.11 Å, 1 to 3 Fe at 1.91–2.42 Å

e) Pmc2_1, 99.5 Å³ per formula unit, relative energy 0.3 kJ/mol
   Li: 4 F at 1.81–1.86 Å
   Fe: 1 to 3 F at 1.83–2.06 Å, 3 O at 1.85–1.96 Å
   O: 3 Fe at 1.85–1.96 Å
   F: 1 to 2 Li at 1.81–1.86 Å, 1 to 2 Fe at 1.83–2.06 Å

f) Cmcm, 91.2 Å³ per formula unit, relative energy 17.5 kJ/mol
   Li: 4 F at 1.93–2.03 Å, 2 O at 2.25 Å
   Fe: 3 O at 1.90–1.99 Å, 3 F at 1.97–2.07 Å
   O: 3 Fe at 1.90–1.99 Å, 1 Li at 2.25 Å
   F: 1 to 2 Li at 1.93–2.03 Å, 2 Fe at 1.97–2.07 Å

g) C2, 84.9 Å³ per formula unit, relative energy 0.0 kJ/mol
   Li: 3 F at 1.77–1.97 Å, 1 O at 2.02 Å
   Fe: 3 O at 1.88–2.01 Å, 3 F at 1.95–2.11 Å
   O: 3 Fe at 1.88–2.01 Å, 0 to 1 Li at 2.02 Å
   F: 2 Fe at 1.95–2.11 Å, 0 to 2 Li at 1.77–1.97 Å

* * *

Polymorphs of LiFe2O3 (±4 kJ/mol)

a) P-3m1, 55.5 Å³ per formula unit, relative energy 1.3 kJ/mol; a = 2.965 Å, c = 7.282 Å
   Li (0.000, 0.000, 0.500): 6 O at 2.15 Å
   Fe (0.667, 0.333, 0.820): 6 O at 2.00–2.16 Å
   O (0.000, 0.000, 0.000): 6 Fe at 2.16 Å
   O (0.333, 0.667, 0.678): 3 Fe at 2.00 Å, 3 Li at 2.15 Å

b) P2_1/m, 55.7 Å³ per formula unit, relative energy 0.0 kJ/mol; a = 5.166 Å, b = 2.967 Å, c = 7.265 Å, β = 90.0 °
   Li (0.241, 0.250, 0.001): 6 O at 2.12–2.18 Å
   Fe (0.414, 0.750, 0.685): 6 O at 1.95–2.15 Å
   Fe (0.918, 0.250, 0.675): 6 O at 2.04–2.18 Å
   O (0.264, 0.250, 0.502): 6 Fe at 2.14–2.18 Å
   O (0.910, 0.250, 0.177): 3 Fe at 1.95–2.04 Å, 3 Li at 2.12 Å
   O (0.423, 0.750, 0.179): 3 Fe at 1.97–2.06 Å, 3 Li at 2.17 Å

c) C2/m, 55.7 Å³ per formula unit, relative energy 0.4 kJ/mol; a = 15.418 Å, b = 2.967 Å, c = 5.163 Å, β = 109.5 °
   Li (0.000, 0.000, 0.000): 6 O at 2.16–2.18 Å
   Li (0.000, 0.500, 0.500): 6 O at 2.13 Å
   Fe (0.158, 0.000, 0.822): 6 O at 1.95–2.14 Å
   Fe (0.838, 0.500, 0.669): 6 O at 2.03–2.19 Å
   O (0.750, 0.500, 0.237): 6 Fe at 2.14–2.19 Å
   O (0.911, 0.000, 0.571): 3 Fe at 1.95–2.03 Å, 3 Li at 2.14–2.18 Å
   O (0.911, 0.500, 0.084): 3 Fe at 1.98–2.06 Å, 3 Li at 2.13–2.16 Å

* * *

Polymorphs of LiFe2P5O16 (±4 kcal/mol)

1) Pc, 333.3 Å³ per formula unit, energy above the lowest 14.2 kcal/mol
   Li: 3 O at 1.89–2.00 Å
   Fe: 6 O at 1.89–2.22 Å
   P: 4 O at 1.47–1.63 Å
   O: 1 to 2 P at 1.47–1.63 Å, 0 to 1 Li at 1.89–2.00 Å, 0 to 1 Fe at 1.89–2.22 Å

2) Pc, 305.6 Å³ per formula unit, energy above the lowest 0.0 kcal/mol
   Li: 5 O at 2.07–2.35 Å
   Fe: 6 O at 1.92–2.09 Å
   P: 4 O at 1.48–1.61 Å
   O: 1 to 2 P at 1.48–1.61 Å, 0 to 1 Fe at 1.92–2.09 Å, 0 to 1 Li at 2.07–2.35 Å